LPd3B (Pm-3m), L = Ce, Pr, Nd, Sm, Eu, Gd, Tb, Ho, Er and Tm (calculated, ±0.05 eV/atom)

| compound | a (Å) | volume per formula unit (Å³) | formation energy from the elements (eV/atom) |
| --- | --- | --- | --- |
| CePd3B | 4.340 | 81.7 | -0.579 |
| PrPd3B | 4.324 | 80.8 | -0.580 |
| NdPd3B | 4.313 | 80.2 | -0.585 |
| SmPd3B | 4.295 | 79.2 | -0.602 |
| EuPd3B | 4.313 | 80.3 | -0.489 |
| GdPd3B | 4.279 | 78.3 | -0.611 |
| TbPd3B | 4.270 | 77.9 | -0.622 |
| HoPd3B | 4.255 | 77.0 | -0.646 |
| ErPd3B | 4.248 | 76.6 | -0.650 |
| TmPd3B | 4.243 | 76.4 | -0.649 |